Polymorphs of SnHPO5 (computed, machine-learned potential, ±7 meV/atom)

1) P-1, 96.9 Å³ per formula unit, energy above the lowest 763 meV/atom; a = 5.354 Å, b = 6.127 Å, c = 6.753 Å, α = 112.4 °, β = 95.8 °, γ = 104.3 °
   Sn: 6 to 8 O at 1.90–2.90 Å
   P: 1 H at 1.38 Å, 3 O at 1.49–1.64 Å
   H: 1 P at 1.38 Å
   O: 0 to 1 O at 1.48 Å, 1 to 2 Sn at 1.90–2.90 Å, 0 to 1 P at 1.49–1.64 Å

2) P-1, 90.5 Å³ per formula unit, energy above the lowest 8 meV/atom; a = 5.244 Å, b = 5.274 Å, c = 7.441 Å, α = 106.6 °, β = 108.2 °, γ = 98.5 °
   Sn: 6 O at 2.01–2.05 Å
   P: 4 O at 1.52–1.56 Å
   H: 1 O at 0.98 Å
   O: 0 to 1 H at 0.98 Å, 1 to 2 Sn at 2.01–2.05 Å, 0 to 1 P at 1.52–1.56 Å

3) P-1, 87.7 Å³ per formula unit, energy above the lowest 0 meV/atom; a = 5.172 Å, b = 5.176 Å, c = 7.407 Å, α = 69.7 °, β = 71.3 °, γ = 88.5 °
   Sn: 6 O at 1.99–2.06 Å
   P: 4 O at 1.51–1.54 Å
   H: 1 O at 0.98 Å
   O: 0 to 1 H at 0.98 Å, 1 to 2 Sn at 1.99–2.06 Å, 0 to 1 P at 1.51–1.54 Å

Crystal structures (±5 kJ/mol per atom)

### SnH2P2O8
Space group C2/c (No. 15), 52 atoms in the conventional cell
Cell: a = 14.747 Å, b = 8.224 Å, c = 4.880 Å, β = 93.19 °
Sn ×4; neighbours 6 O at 1.96–2.17 Å
P ×8; neighbours 4 O at 1.47–1.63 Å
H ×8; neighbours 1 O at 1.01 Å
O ×8; neighbours 1 P at 1.47 Å
O ×8; neighbours 1 P at 1.55 Å, 1 Sn at 1.96 Å
O ×8; neighbours 1 P at 1.63 Å, 2 Sn at 2.05–2.17 Å
O ×8; neighbours 1 H at 1.01 Å, 1 P at 1.54 Å
Volume 147.7 Å³ per formula unit, formation energy -2449 kJ/mol

### SnHPO5
Space group P-1 (No. 2), 16 atoms in the conventional cell
Cell: a = 5.172 Å, b = 5.176 Å, c = 7.407 Å, α = 69.74 °, β = 71.30 °, γ = 88.46 °
Sn ×1; neighbours 6 O at 2.00–2.06 Å
Sn ×1; neighbours 6 O at 1.99–2.06 Å
P ×2; neighbours 4 O at 1.51–1.54 Å
H ×2; neighbours 1 O at 0.98 Å
O ×2; neighbours 1 H at 0.98 Å, 2 Sn at 2.06 Å
O ×2; neighbours 1 P at 1.53 Å, 1 Sn at 2.00 Å
O ×2; neighbours 1 P at 1.54 Å, 1 Sn at 2.04 Å
O ×2; neighbours 1 P at 1.51 Å, 1 Sn at 2.00 Å
O ×2; neighbours 1 P at 1.53 Å, 1 Sn at 1.99 Å
Volume 87.7 Å³ per formula unit, formation energy -1618 kJ/mol

### SnHPO5
Space group P-1 (No. 2), 16 atoms in the conventional cell
Cell: a = 5.354 Å, b = 6.127 Å, c = 6.753 Å, α = 112.43 °, β = 95.80 °, γ = 104.26 °
Sn ×1; neighbours 8 O at 1.98–2.90 Å
Sn ×1; neighbours 6 O at 1.90–2.21 Å
P ×2; neighbours 1 H at 1.38 Å, 3 O at 1.49–1.64 Å
H ×2; neighbours 1 P at 1.38 Å
O ×2; neighbours 1 O at 1.48 Å, 1 Sn at 2.09 Å
O ×2; neighbours 1 P at 1.49 Å, 1 Sn at 2.10 Å
O ×2; neighbours 2 Sn at 1.90–1.98 Å
O ×2; neighbours 1 O at 1.48 Å, 1 P at 1.64 Å, 2 Sn at 2.21–2.90 Å
O ×2; neighbours 1 P at 1.49 Å, 1 Sn at 2.09 Å
Volume 96.9 Å³ per formula unit, formation energy -1029 kJ/mol